# Polymorphs of LiZr2P3O12 (calculated, ±12 kJ/mol)

A) P-1, 221.6 Å³ per formula unit, energy above the lowest 246.9 kJ/mol; a = 7.366 Å, b = 7.413 Å, c = 9.006 Å, α = 74.5 °, β = 71.8 °, γ = 76.0 °
   Li: 4 O at 1.89–2.36 Å
   Zr: 6 to 7 O at 1.81–2.58 Å
   P: 4 O at 1.50–1.64 Å
   O: 0 to 2 P at 1.50–1.64 Å, 1 to 2 Zr at 1.81–2.58 Å, 0 to 1 Li at 1.89–2.36 Å
B) Cc, 249.2 Å³ per formula unit, energy above the lowest 22.5 kJ/mol; a = 15.275 Å, b = 8.966 Å, c = 8.953 Å, β = 125.6 °
   Li: 4 O at 2.01–2.18 Å
   Zr: 6 O at 2.02–2.17 Å
   P: 4 O at 1.51–1.54 Å
   O: 1 P at 1.51–1.54 Å, 0 to 1 Li at 2.01–2.18 Å, 1 Zr at 2.02–2.17 Å
C) R-3c, 243.6 Å³ per formula unit, energy above the lowest 30.5 kJ/mol; a = 8.806 Å, c = 21.763 Å
   Li: 6 O at 2.35 Å
   Zr: 6 O at 2.03–2.10 Å
   P: 4 O at 1.53 Å
   O: 1 P at 1.53 Å, 1 Zr at 2.03–2.10 Å, 0 to 1 Li at 2.35 Å
D) C2, 249.5 Å³ per formula unit, energy above the lowest 23.6 kJ/mol; a = 15.219 Å, b = 8.963 Å, c = 8.959 Å, β = 125.3 °
   Li: 4 O at 2.01–2.16 Å
   Zr: 6 O at 2.03–2.11 Å
   P: 4 O at 1.51–1.55 Å
   O: 1 P at 1.51–1.55 Å, 1 Zr at 2.03–2.11 Å, 0 to 1 Li at 2.01–2.16 Å
E) P-1, 251.7 Å³ per formula unit, energy above the lowest 14.6 kJ/mol; a = 8.689 Å, b = 8.745 Å, c = 9.092 Å, α = 118.6 °, β = 90.8 °, γ = 119.0 °
   Li: 4 O at 1.99–2.21 Å
   Zr: 6 O at 2.03–2.15 Å
   P: 4 O at 1.51–1.54 Å
   O: 1 P at 1.51–1.54 Å, 1 Zr at 2.03–2.15 Å, 0 to 1 Li at 1.99–2.21 Å
F) P2_1/c, 242.7 Å³ per formula unit, energy above the lowest 0.0 kJ/mol; a = 8.810 Å, b = 8.929 Å, c = 15.055 Å, β = 124.9 °
   Li: 4 O at 1.95–2.00 Å
   Zr: 6 O at 2.00–2.12 Å
   P: 4 O at 1.51–1.55 Å
   O: 1 P at 1.51–1.55 Å, 1 Zr at 2.00–2.12 Å, 0 to 1 Li at 1.95–2.00 Å


# Polymorphs of LiZr2Se2O2 (±1.1 kcal/mol)

1) Pmm2, 126.2 Å³ per formula unit, energy above the lowest 50.2 kcal/mol; a = 3.386 Å, b = 4.048 Å, c = 9.206 Å
   Li (0.500, 0.000, 0.681): 1 O at 1.89 Å, 2 Se at 2.39 Å
   Zr (0.000, 0.000, 0.004): 4 O at 2.01–2.10 Å, 1 Se at 2.84 Å
   Zr (0.500, 0.500, 0.248): 2 O at 2.39 Å, 5 Se at 2.70–2.73 Å
   Se (0.000, 0.000, 0.312): 5 Zr at 2.70–2.84 Å
   Se (0.500, 0.500, 0.544): 2 Li at 2.39 Å, 1 Zr at 2.73 Å
   O (0.500, 0.000, 0.886): 1 Li at 1.89 Å, 2 Zr at 2.01 Å
   O (0.000, 0.500, 0.065): 4 Zr at 2.10–2.39 Å
2) P-4m2, 113.5 Å³ per formula unit, energy above the lowest 0.0 kcal/mol; a = 3.578 Å, c = 8.865 Å
   Li (0.000, 0.000, 0.000): 4 Se at 2.54 Å
   Zr (0.500, 0.000, 0.635): 4 O at 2.15 Å, 4 Se at 2.91 Å
   Se (0.500, 0.000, 0.203): 2 Li at 2.54 Å, 4 Zr at 2.91 Å
   O (0.500, 0.500, 0.500): 4 Zr at 2.15 Å
   O (0.000, 0.000, 0.500): 4 Zr at 2.15 Å
3) I4/mmm, 104.4 Å³ per formula unit, energy above the lowest 24.5 kcal/mol; a = 3.576 Å, c = 16.322 Å
   Li (0.500, 0.500, 0.000): 4 O at 1.79 Å, 2 Se at 2.72 Å
   Zr (0.500, 0.500, 0.586): 4 O at 2.27 Å, 4 Se at 2.85 Å
   Se (0.500, 0.500, 0.833): 1 Li at 2.72 Å, 4 Zr at 2.85 Å
   O (0.500, 0.000, 0.000): 2 Li at 1.79 Å, 4 Zr at 2.27 Å